Crystal structures (calculated, machine-learned potential, ±0.05 eV per atom)

### Li2Ta4O11
Space group R-3c (No. 167), 102 atoms in the conventional cell
Cell: a = 6.189 Å, c = 36.501 Å
Li ×12 at 0.0000 0.0000 0.6482; neighbours 4 O at 2.00–2.15 Å
Ta ×18 at 0.6939 0.0272 0.4167; neighbours 7 O at 1.96–2.43 Å
Ta ×6 at 0.0000 0.0000 0.5000; neighbours 6 O at 1.99 Å
O ×18 at 0.0868 0.4201 0.4167; neighbours 3 Ta at 1.98–2.43 Å
O ×36 at 0.7690 0.0568 0.4691; neighbours 2 Ta at 1.96–1.99 Å, 1 Li at 2.15 Å
O ×12 at 0.6667 0.3333 0.4268; neighbours 1 Li at 2.00 Å, 3 Ta at 2.02 Å
Volume 201.8 Å³ per formula unit, formation energy −50.55 eV per formula unit

---

### Nb3S5
Space group P1 (No. 1), 16 atoms in the conventional cell
Cell: a = 5.779 Å, b = 7.059 Å, c = 7.818 Å, α = 107.74 °, β = 97.20 °, γ = 105.74 °
Nb ×1 at 0.6716 0.5205 0.9838; neighbours 6 S at 2.35–2.54 Å
Nb ×1 at 0.0027 0.9948 0.0018; neighbours 6 S at 2.45–2.51 Å
Nb ×1 at 0.5973 0.2041 0.2051; neighbours 6 S at 2.41–2.53 Å
Nb ×1 at 0.1965 0.3981 0.3973; neighbours 6 S at 2.40–2.49 Å
Nb ×1 at 0.7965 0.5977 0.6050; neighbours 6 S at 2.46–2.51 Å
Nb ×1 at 0.4030 0.7935 0.8004; neighbours 6 S at 2.40–2.52 Å
S ×1 at 0.2304 0.0426 0.3064; neighbours 3 Nb at 2.45–2.47 Å
S ×1 at 0.0525 0.6390 0.9070; neighbours 4 Nb at 2.35–2.51 Å
S ×1 at 0.8305 0.2424 0.5049; neighbours 3 Nb at 2.45–2.48 Å
S ×1 at 0.6323 0.8561 0.1188; neighbours 4 Nb at 2.37–2.52 Å
S ×1 at 0.4139 0.4224 0.6902; neighbours 4 Nb at 2.36–2.52 Å
S ×1 at 0.9018 0.5634 0.2988; neighbours 4 Nb at 2.48–2.54 Å
S ×1 at 0.7028 0.1548 0.8939; neighbours 4 Nb at 2.49–2.53 Å
S ×1 at 0.5025 0.7573 0.4978; neighbours 3 Nb at 2.46–2.49 Å
S ×1 at 0.2974 0.3579 0.0929; neighbours 4 Nb at 2.47–2.54 Å
S ×1 at 0.1009 0.9530 0.6975; neighbours 3 Nb at 2.46–2.50 Å
Volume 142.4 Å³ per formula unit, formation energy −10.31 eV per formula unit

---

### SmCu5Sn
Space group Pnma (No. 62), 28 atoms in the conventional cell
Cell: a = 8.233 Å, b = 4.998 Å, c = 10.518 Å
Sm ×4 at 0.7541 0.2500 0.5594; neighbours 15 Cu at 2.88–3.36 Å, 4 Sn at 3.28–3.39 Å, 2 Sm at 4.92 Å
Cu ×4 at 0.8192 0.2500 0.2437; neighbours 7 Cu at 2.49–2.60 Å, 2 Sn at 2.80 Å, 3 Sm at 3.22–3.36 Å
Cu ×8 at 0.5706 0.9991 0.3110; neighbours 7 Cu at 2.49–2.54 Å, 2 Sn at 2.74–2.78 Å, 3 Sm at 3.25–3.27 Å
Cu ×4 at 0.9175 0.2500 0.0165; neighbours 8 Cu at 2.50–3.06 Å, 1 Sn at 2.83 Å, 3 Sm at 2.88–2.91 Å
Cu ×4 at 0.5614 0.2500 0.1013; neighbours 5 Cu at 2.54–3.06 Å, 3 Sn at 2.63–3.02 Å, 3 Sm at 2.96–3.04 Å
Sn ×4 at 0.6387 0.2500 0.8588; neighbours 10 Cu at 2.63–3.02 Å, 4 Sm at 3.28–3.39 Å
Volume 108.2 Å³ per formula unit, formation energy −2.18 eV per formula unit

---

### Ce3Ge
Space group P4_2/n (No. 86), 32 atoms in the conventional cell, origin choice 2
Cell: a = 12.252 Å, c = 6.047 Å
Ce ×8 at 0.0303 0.5748 0.7490; neighbours 3 Ge at 3.08–3.20 Å, 11 Ce at 3.37–4.69 Å
Ce ×8 at 0.1359 0.6679 0.2701; neighbours 2 Ge at 3.12 Å, 13 Ce at 3.37–4.59 Å
Ce ×8 at 0.7804 0.6134 0.4836; neighbours 4 Ge at 3.09–3.19 Å, 12 Ce at 3.43–4.69 Å
Ge ×8 at 0.5461 0.7039 0.5254; neighbours 9 Ce at 3.08–3.20 Å
Volume 113.5 Å³ per formula unit, formation energy −2.13 eV per formula unit
Same arrangement of atoms: Zr3As, Zr3Si, Ti3P, Tm3Sb

---

Crystal structure (±3 kJ/mol per atom)

NaLi2FeCPO7
Space group P1 (No. 1), 52 atoms in the conventional cell
Cell: a = 6.420 Å, b = 8.680 Å, c = 9.976 Å, α = 95.61 °, β = 91.26 °, γ = 94.60 °
Na ×1; neighbours 7 O at 2.27–2.78 Å
Na ×1; neighbours 7 O at 2.27–2.67 Å
Na ×1; neighbours 6 O at 2.28–2.66 Å
Na ×1; neighbours 6 O at 2.16–2.83 Å
Li ×1; neighbours 4 O at 2.00–2.08 Å
Li ×1; neighbours 5 O at 2.03–2.44 Å
Li ×1; neighbours 5 O at 1.96–2.31 Å
Li ×1; neighbours 4 O at 1.94–2.20 Å
Li ×1; neighbours 4 O at 1.84–2.05 Å
Li ×1; neighbours 4 O at 1.92–2.04 Å
Li ×1; neighbours 4 O at 1.93–2.03 Å
Li ×1; neighbours 4 O at 1.90–2.04 Å
Fe ×1; neighbours 6 O at 2.02–2.31 Å
Fe ×1; neighbours 6 O at 2.02–2.49 Å
Fe ×1; neighbours 5 O at 2.02–2.12 Å
Fe ×1; neighbours 6 O at 2.01–2.37 Å
P ×1; neighbours 4 O at 1.53 Å
P ×1; neighbours 4 O at 1.52–1.55 Å
P ×1; neighbours 4 O at 1.52–1.55 Å
P ×1; neighbours 4 O at 1.52–1.55 Å
C ×1; neighbours 3 O at 1.26–1.30 Å
C ×1; neighbours 3 O at 1.26–1.30 Å
C ×1; neighbours 3 O at 1.26–1.30 Å
C ×1; neighbours 3 O at 1.27–1.30 Å
O ×1; neighbours 1 C at 1.29 Å, 2 Li at 2.01–2.05 Å, 2 Na at 2.47–2.67 Å
O ×1; neighbours 1 C at 1.27 Å, 3 Na at 2.29–2.67 Å, 1 Li at 2.31 Å
O ×1; neighbours 1 C at 1.29 Å, 1 Li at 1.90 Å, 1 Fe at 2.31 Å, 1 Na at 2.50 Å
O ×1; neighbours 1 C at 1.29 Å, 1 Li at 1.93 Å, 1 Fe at 2.49 Å, 1 Na at 2.65 Å
O ×1; neighbours 1 C at 1.30 Å, 2 Li at 2.08–2.17 Å, 1 Fe at 2.19 Å
O ×1; neighbours 1 C at 1.30 Å, 1 Li at 1.96 Å, 1 Fe at 2.09 Å, 1 Na at 2.32 Å
O ×1; neighbours 1 P at 1.54 Å, 1 Fe at 2.03 Å, 1 Li at 2.07 Å, 1 Na at 2.34 Å
O ×1; neighbours 1 P at 1.53 Å, 1 Fe at 2.02 Å, 1 Li at 2.44 Å, 2 Na at 2.46–2.78 Å
O ×1; neighbours 1 P at 1.54 Å, 1 Li at 2.00 Å, 1 Fe at 2.03 Å, 1 Na at 2.37 Å
O ×1; neighbours 1 P at 1.54 Å, 1 Fe at 2.02 Å, 2 Na at 2.60–2.66 Å
O ×1; neighbours 1 P at 1.54 Å, 2 Li at 2.08–2.18 Å, 1 Fe at 2.10 Å
O ×1; neighbours 1 P at 1.52 Å, 1 Li at 2.03 Å, 1 Fe at 2.13 Å
O ×1; neighbours 1 P at 1.55 Å, 1 Li at 2.05 Å, 1 Fe at 2.16 Å, 1 Na at 2.40 Å
O ×1; neighbours 1 P at 1.52 Å, 1 Li at 2.11 Å, 1 Fe at 2.12 Å, 1 Na at 2.28 Å
O ×1; neighbours 1 P at 1.54 Å, 2 Li at 2.00–2.05 Å, 1 Fe at 2.24 Å
O ×1; neighbours 1 P at 1.55 Å, 2 Li at 1.99–2.06 Å, 1 Fe at 2.17 Å
O ×1; neighbours 1 P at 1.52 Å, 1 Li at 2.04 Å, 1 Fe at 2.12 Å, 1 Na at 2.20 Å
O ×1; neighbours 1 P at 1.54 Å, 1 Li at 1.97 Å, 1 Fe at 2.20 Å, 1 Na at 2.36 Å
O ×1; neighbours 1 P at 1.54 Å, 1 Li at 1.99 Å, 1 Fe at 2.06 Å, 1 Na at 2.40 Å
O ×1; neighbours 1 P at 1.53 Å, 1 Li at 1.96 Å, 1 Fe at 2.02 Å
O ×1; neighbours 1 P at 1.55 Å, 2 Li at 1.99–2.20 Å, 1 Fe at 2.03 Å, 1 Na at 2.83 Å
O ×1; neighbours 1 P at 1.54 Å, 1 Li at 1.94 Å, 1 Fe at 2.01 Å
O ×1; neighbours 1 C at 1.26 Å, 1 Li at 1.84 Å, 1 Na at 2.33 Å
O ×1; neighbours 1 C at 1.29 Å, 1 Li at 1.92 Å, 1 Fe at 2.37 Å, 2 Na at 2.54–2.63 Å
O ×1; neighbours 1 C at 1.30 Å, 1 Li at 2.03 Å, 1 Fe at 2.12 Å, 1 Na at 2.27 Å
O ×1; neighbours 1 C at 1.30 Å, 1 Li at 2.04 Å, 1 Fe at 2.19 Å, 1 Na at 2.27 Å
O ×1; neighbours 1 C at 1.26 Å, 2 Li at 1.94–1.96 Å
O ×1; neighbours 1 C at 1.26 Å, 1 Li at 1.90 Å, 1 Na at 2.16 Å
Volume 137.8 Å³ per formula unit, formation energy -2764 kJ/mol